# Crystal structures (computed, ±0.7 kcal/mol per atom)

### NaInAs2O7
Space group C2/c (No. 15), 88 atoms in the conventional cell
Cell: a = 10.250 Å, b = 8.664 Å, c = 13.847 Å, β = 110.08 °
Na ×8 at 0.4031 0.3606 0.3779; neighbours 7 O at 2.33–3.02 Å
In ×8 at 0.1384 0.7345 0.6400; neighbours 6 O at 2.11–2.16 Å
As ×8 at 0.1228 0.4577 0.9228; neighbours 4 O at 1.65–1.76 Å
As ×8 at 0.3307 0.5779 0.1336; neighbours 4 O at 1.66–1.74 Å
O ×8 at 0.4759 0.5938 0.1053; neighbours 1 As at 1.67 Å, 1 In at 2.16 Å, 2 Na at 2.34–3.00 Å
O ×8 at 0.3043 0.7278 0.1989; neighbours 1 As at 1.66 Å, 1 In at 2.13 Å, 1 Na at 2.33 Å
O ×8 at 0.5922 0.2031 0.4783; neighbours 1 As at 1.67 Å, 1 In at 2.14 Å, 1 Na at 2.39 Å
O ×8 at 0.1754 0.9044 0.3164; neighbours 1 As at 1.67 Å, 1 In at 2.16 Å, 1 Na at 2.56 Å
O ×8 at 0.2567 0.0663 0.1308; neighbours 1 As at 1.66 Å, 1 In at 2.14 Å, 1 Na at 2.40 Å
O ×8 at 0.1923 0.4023 0.5188; neighbours 2 As at 1.74–1.76 Å, 1 Na at 3.02 Å
O ×8 at 0.9758 0.5364 0.8494; neighbours 1 As at 1.65 Å, 1 In at 2.11 Å
Volume 144.4 Å³ per formula unit, formation energy -450 kcal/mol

---

### Li2CaV12O32
Space group P1 (No. 1), 47 atoms in the conventional cell
Cell: a = 7.176 Å, b = 7.672 Å, c = 12.029 Å, α = 73.98 °, β = 89.87 °, γ = 62.74 °
Li ×1 at 0.3524 0.7698 0.3023; neighbours 5 O at 2.09–2.40 Å
Li ×1 at 0.8288 0.7669 0.3080; neighbours 5 O at 2.07–2.44 Å
Ca ×1 at 0.1268 0.7484 0.6682; neighbours 7 O at 2.25–2.95 Å
V ×1 at 0.3070 0.3938 0.5370; neighbours 5 O at 1.62–1.95 Å
V ×1 at 0.8039 0.3987 0.5394; neighbours 5 O at 1.61–2.01 Å
V ×1 at 0.2037 0.1012 0.4551; neighbours 5 O at 1.61–1.98 Å
V ×1 at 0.7001 0.0999 0.4554; neighbours 5 O at 1.61–1.98 Å
V ×1 at 0.9695 0.0518 0.0788; neighbours 6 O at 1.62–2.36 Å
V ×1 at 0.4678 0.0542 0.0791; neighbours 6 O at 1.63–2.24 Å
V ×1 at 0.5276 0.4498 0.9243; neighbours 6 O at 1.61–2.31 Å
V ×1 at 0.0304 0.4509 0.9272; neighbours 6 O at 1.61–2.27 Å
V ×1 at 0.4424 0.1571 0.8131; neighbours 6 O at 1.58–2.29 Å
V ×1 at 0.9283 0.1844 0.8081; neighbours 6 O at 1.61–2.18 Å
V ×1 at 0.0625 0.3345 0.1920; neighbours 6 O at 1.61–2.22 Å
V ×1 at 0.5630 0.3357 0.1909; neighbours 6 O at 1.61–2.22 Å
O ×1 at 0.5136 0.9591 0.9624; neighbours 2 V at 1.72–1.89 Å
O ×1 at 0.0103 0.9710 0.9578; neighbours 2 V at 1.71–1.94 Å
O ×1 at 0.9843 0.5409 0.0462; neighbours 2 V at 1.72–1.89 Å
O ×1 at 0.4876 0.5374 0.0452; neighbours 2 V at 1.73–1.87 Å
O ×1 at 0.3573 0.2765 0.1754; neighbours 3 V at 1.76–2.17 Å
O ×1 at 0.8589 0.2740 0.1743; neighbours 3 V at 1.75–2.17 Å
O ×1 at 0.1410 0.2297 0.8279; neighbours 3 V at 1.74–2.20 Å
O ×1 at 0.6387 0.2311 0.8296; neighbours 3 V at 1.77–2.14 Å
O ×1 at 0.8199 0.3684 0.9267; neighbours 4 V at 1.89–2.36 Å
O ×1 at 0.3252 0.3554 0.9356; neighbours 4 V at 1.89–2.29 Å
O ×1 at 0.6759 0.1406 0.0736; neighbours 4 V at 1.89–2.31 Å
O ×1 at 0.1738 0.1454 0.0720; neighbours 4 V at 1.89–2.27 Å
O ×1 at 0.2942 0.4136 0.6774; neighbours 2 V at 1.74–2.00 Å, 1 Ca at 2.25 Å
O ×1 at 0.7842 0.4355 0.6741; neighbours 2 V at 1.71–1.96 Å
O ×1 at 0.2162 0.0652 0.3196; neighbours 2 V at 1.72–2.00 Å, 1 Li at 2.09 Å
O ×1 at 0.7175 0.0650 0.3197; neighbours 2 V at 1.72–2.02 Å, 1 Li at 2.10 Å
O ×1 at 0.4048 0.1950 0.4497; neighbours 3 V at 1.88–1.95 Å
O ×1 at 0.9143 0.1755 0.4622; neighbours 3 V at 1.88–2.01 Å
O ×1 at 0.0988 0.3099 0.5389; neighbours 3 V at 1.88–1.98 Å
O ×1 at 0.5974 0.3086 0.5395; neighbours 3 V at 1.87–1.98 Å
O ×1 at 0.1934 0.6297 0.4526; neighbours 1 V at 1.62 Å, 1 Li at 2.40 Å, 1 Ca at 2.95 Å
O ×1 at 0.6957 0.6223 0.4415; neighbours 1 V at 1.61 Å, 1 Li at 2.17 Å
O ×1 at 0.3214 0.8735 0.5478; neighbours 1 V at 1.61 Å, 1 Ca at 2.33 Å
O ×1 at 0.8088 0.8716 0.5478; neighbours 1 V at 1.61 Å, 1 Ca at 2.34 Å
O ×1 at 0.0743 0.8460 0.1911; neighbours 1 V at 1.62 Å, 2 Li at 2.15–2.44 Å
O ×1 at 0.5633 0.8519 0.1944; neighbours 1 V at 1.63 Å, 2 Li at 2.07–2.19 Å
O ×1 at 0.4079 0.6555 0.8143; neighbours 1 V at 1.61 Å, 1 Ca at 2.38 Å
O ×1 at 0.9469 0.6558 0.8162; neighbours 1 V at 1.61 Å, 1 Ca at 2.34 Å
O ×1 at 0.5190 0.0088 0.7345; neighbours 1 V at 1.58 Å
O ×1 at 0.9959 0.0347 0.7272; neighbours 1 V at 1.61 Å, 1 Ca at 2.28 Å
O ×1 at 0.9943 0.4786 0.2758; neighbours 1 V at 1.61 Å, 1 Li at 2.13 Å
O ×1 at 0.4995 0.4793 0.2750; neighbours 1 V at 1.61 Å, 1 Li at 2.11 Å
Volume 559.8 Å³ per formula unit, formation energy -2623 kcal/mol